## Crystal structures (computed, ±0.05 eV per atom)

### AlSnW2O8
Space group P1 (No. 1), 12 atoms in the conventional cell
Cell: a = 4.800 Å, b = 5.303 Å, c = 6.184 Å, α = 113.22 °, β = 102.42 °, γ = 94.35 °
Al ×1 at 0.5340 0.1473 0.8897; neighbours 4 O at 1.78–1.84 Å
Sn ×1 at 0.0008 0.7271 0.8987; neighbours 7 O at 2.17–2.71 Å
W ×1 at 0.2736 0.5958 0.3835; neighbours 6 O at 1.81–2.10 Å
W ×1 at 0.8123 0.0248 0.4366; neighbours 7 O at 1.81–2.21 Å
O ×1 at 0.3570 0.3594 0.1114; neighbours 1 W at 1.81 Å, 1 Al at 1.82 Å
O ×1 at 0.1197 0.3607 0.4936; neighbours 2 W at 1.82–2.09 Å, 1 Sn at 2.71 Å
O ×1 at 0.4282 0.9060 0.2878; neighbours 2 W at 1.81–2.09 Å, 1 Sn at 2.58 Å
O ×1 at 0.1964 0.9585 0.6485; neighbours 1 Al at 1.84 Å, 2 W at 2.10–2.16 Å, 1 Sn at 2.59 Å
O ×1 at 0.7639 0.0352 0.0892; neighbours 1 Al at 1.78 Å, 1 W at 2.13 Å, 1 Sn at 2.17 Å
O ×1 at 0.7419 0.2897 0.7386; neighbours 1 Al at 1.81 Å, 1 W at 1.96 Å, 1 Sn at 2.26 Å
O ×1 at 0.6519 0.7568 0.5973; neighbours 2 W at 1.90–2.21 Å, 1 Sn at 2.29 Å
O ×1 at 0.9201 0.6601 0.2290; neighbours 2 W at 1.89–2.03 Å, 1 Sn at 2.31 Å
Volume 139.0 Å³ per formula unit, formation energy -25.67 eV per formula unit

### Hg2PCl2
Space group C2/m (No. 12), 20 atoms in the conventional cell
Cell: a = 8.636 Å, b = 7.924 Å, c = 7.617 Å, β = 117.05 °
Hg ×4 at 0.7500 0.2500 0.5000; neighbours 2 P at 2.41 Å, 2 Cl at 3.19 Å
Hg ×4 at 0.7886 0.5000 0.0697; neighbours 1 P at 2.40 Å, 5 Cl at 2.40–3.17 Å
P ×4 at 0.8588 0.5000 0.4127; neighbours 1 P at 2.18 Å, 3 Hg at 2.40 Å
Cl ×4 at 0.0000 0.7238 0.0000; neighbours 4 Hg at 2.76–3.17 Å
Cl ×4 at 0.3951 0.5000 0.2804; neighbours 3 Hg at 2.40–3.19 Å
Volume 116.1 Å³ per formula unit, formation energy -2.83 eV per formula unit

### MgMn6O10F2
Space group P1 (No. 1), 19 atoms in the conventional cell
Cell: a = 5.528 Å, b = 5.704 Å, c = 6.867 Å, α = 70.94 °, β = 74.63 °, γ = 82.34 °
Mg ×1 at 0.3387 0.8332 0.1636; neighbours 1 F at 1.91 Å, 5 O at 1.95–2.09 Å
Mn ×1 at 0.6713 0.6412 0.8349; neighbours 5 O at 1.81–2.00 Å, 1 F at 1.94 Å, 1 Mn at 2.77 Å
Mn ×1 at 0.2969 0.3647 0.6736; neighbours 5 O at 1.89–2.23 Å
Mn ×1 at 0.7364 0.5992 0.3392; neighbours 5 O at 1.90–2.02 Å
Mn ×1 at 0.3306 0.3415 0.1638; neighbours 5 O at 1.78–1.95 Å, 1 F at 1.96 Å, 1 Mn at 2.77 Å
Mn ×1 at 0.9844 0.0007 0.5153; neighbours 4 O at 1.90–2.00 Å, 2 F at 2.07–2.22 Å
Mn ×1 at 0.9350 0.0474 0.0036; neighbours 5 O at 1.87–2.04 Å
O ×1 at 0.0006 0.6671 0.6941; neighbours 3 Mn at 1.82–2.23 Å
O ×1 at 0.9564 0.8599 0.2919; neighbours 3 Mn at 1.94–2.00 Å, 1 Mg at 2.07 Å
O ×1 at 0.5940 0.5241 0.6356; neighbours 3 Mn at 1.87–1.90 Å
O ×1 at 0.2517 0.1876 0.9773; neighbours 3 Mn at 1.93–1.96 Å, 1 Mg at 2.08 Å
O ×1 at 0.0506 0.1440 0.7092; neighbours 3 Mn at 1.87–1.90 Å
O ×1 at 0.7169 0.7897 0.0487; neighbours 3 Mn at 1.92–2.00 Å, 1 Mg at 2.04 Å
O ×1 at 0.4098 0.4791 0.3635; neighbours 3 Mn at 1.95 Å, 1 Mg at 2.09 Å
O ×1 at 0.9995 0.3221 0.3149; neighbours 3 Mn at 1.85–2.02 Å
O ×1 at 0.3182 0.6427 0.9787; neighbours 2 Mn at 1.78–1.94 Å, 1 Mg at 1.95 Å
O ×1 at 0.6756 0.3338 0.0248; neighbours 3 Mn at 1.81–2.04 Å
F ×1 at 0.3866 0.0037 0.3474; neighbours 1 Mg at 1.91 Å, 2 Mn at 1.96–2.22 Å
F ×1 at 0.6087 0.9807 0.6700; neighbours 2 Mn at 1.94–2.07 Å
Volume 197.1 Å³ per formula unit, formation energy -40.86 eV per formula unit

### BaYInWO6
Space group F-43m (No. 216), 40 atoms in the conventional cell
Cell: a = 8.332 Å
Ba ×4 at 0.7500 0.2500 0.2500; neighbours 12 O at 2.95 Å
Y ×4 at 0.0000 0.5000 0.5000; neighbours 6 O at 2.24 Å
In ×4 at 0.2500 0.2500 0.2500; neighbours 12 O at 2.95 Å
W ×4 at 0.5000 0.0000 0.0000; neighbours 6 O at 1.92 Å
O ×24 at 0.7308 0.5000 0.5000; neighbours 1 W at 1.92 Å, 1 Y at 2.24 Å, 2 Ba at 2.95 Å, 2 In at 2.95 Å
Volume 144.6 Å³ per formula unit, formation energy -27.42 eV per formula unit
Same arrangement of atoms: SrCaCrBiO6, SrCoTbEuO6, NaPrHfTiO6, BaSrSmSeO6

### K3UO2F5
Space group I4_1/a (No. 88), 88 atoms in the conventional cell, origin choice 2
Cell: a = 9.062 Å, c = 17.981 Å
K ×16 at 0.7109 0.9858 0.4864; neighbours 7 F at 2.58–3.12 Å, 3 O at 2.95–3.51 Å
K ×4 at 0.5000 0.2500 0.8750; neighbours 4 F at 2.65 Å, 4 O at 2.83 Å
K ×4 at 0.0000 0.7500 0.8750; neighbours 6 F at 2.52–2.62 Å
U ×8 at 0.0000 0.2500 0.8528; neighbours 2 O at 1.82 Å, 5 F at 2.24–2.28 Å
O ×16 at 0.0485 0.5554 0.6023; neighbours 1 U at 1.82 Å, 4 K at 2.83–3.51 Å
F ×16 at 0.2698 0.6907 0.8574; neighbours 1 U at 2.27 Å, 4 K at 2.52–3.02 Å
F ×8 at 0.5000 0.7500 0.7705; neighbours 1 U at 2.28 Å, 5 K at 2.62–3.12 Å
F ×16 at 0.8546 0.7305 0.5024; neighbours 1 U at 2.24 Å, 3 K at 2.58–2.67 Å
Volume 184.6 Å³ per formula unit, formation energy -36.26 eV per formula unit
Same arrangement of atoms: K3NpO2F5

### Be3Ta
Space group R-3m (No. 166), 36 atoms in the conventional cell
Cell: a = 4.538 Å, c = 20.877 Å
Ta ×6 at 0.6667 0.3333 0.1932; neighbours 12 Be at 2.58–2.68 Å, 4 Ta at 2.84–2.93 Å
Ta ×3 at 0.0000 0.0000 0.0000; neighbours 18 Be at 2.62–2.83 Å, 2 Ta at 2.93 Å
Be ×18 at 0.6731 0.8365 0.2521; neighbours 7 Be at 2.14–2.31 Å, 5 Ta at 2.58–2.83 Å
Be ×6 at 0.3333 0.6667 0.3321; neighbours 6 Be at 2.14 Å, 3 Ta at 2.62 Å
Be ×3 at 0.3333 0.6667 0.1667; neighbours 6 Be at 2.23 Å, 6 Ta at 2.68 Å
Volume 41.4 Å³ per formula unit, formation energy -1.00 eV per formula unit
Same arrangement of atoms: Be3Ti, Be3Nb